Crystal structure (computed, ±0.03 eV per atom)

### MgBi2O4
Space group P1 (No. 1), 42 atoms in the conventional cell
Cell: a = 6.898 Å, b = 7.711 Å, c = 14.946 Å, α = 95.06 °, β = 96.69 °, γ = 116.49 °
Mg ×1 at 0.3200 0.9137 0.9619; neighbours 5 O at 1.91–2.34 Å
Mg ×1 at 0.7252 0.2734 0.6290; neighbours 4 O at 1.92–2.01 Å
Mg ×1 at 0.5428 0.3622 0.9793; neighbours 5 O at 1.96–2.18 Å
Mg ×1 at 0.0422 0.0076 0.2956; neighbours 4 O at 1.92–2.01 Å
Mg ×1 at 0.3815 0.6286 0.7986; neighbours 4 O at 1.88–2.04 Å
Mg ×1 at 0.6336 0.3504 0.3814; neighbours 4 O at 1.93–2.01 Å
Bi ×1 at 0.8401 0.1892 0.8711; neighbours 5 O at 2.02–2.44 Å
Bi ×1 at 0.8801 0.6580 0.8400; neighbours 4 O at 2.02–2.54 Å
Bi ×1 at 0.0910 0.7303 0.5429; neighbours 3 O at 2.01–2.18 Å
Bi ×1 at 0.3599 0.2190 0.7559; neighbours 4 O at 2.07–2.64 Å
Bi ×1 at 0.6785 0.8037 0.6426; neighbours 4 O at 2.07–2.86 Å
Bi ×1 at 0.2145 0.2922 0.5375; neighbours 6 O at 2.06–2.83 Å
Bi ×1 at 0.5241 0.5422 0.1803; neighbours 4 O at 2.02–2.82 Å
Bi ×1 at 0.6799 0.8954 0.4140; neighbours 4 O at 2.03–2.76 Å
Bi ×1 at 0.0412 0.5518 0.0868; neighbours 4 O at 2.05–2.40 Å
Bi ×1 at 0.1777 0.4913 0.3365; neighbours 3 O at 2.01–2.15 Å
Bi ×1 at 0.5214 0.0620 0.1917; neighbours 5 O at 2.05–2.54 Å
Bi ×1 at 0.0330 0.0443 0.0769; neighbours 5 O at 2.10–2.91 Å
O ×1 at 0.5663 0.1205 0.9267; neighbours 2 Mg at 1.91–2.04 Å, 1 Bi at 2.02 Å
O ×1 at 0.6993 0.3031 0.7617; neighbours 1 Mg at 2.01 Å, 3 Bi at 2.12–2.54 Å
O ×1 at 0.8702 0.4887 0.9458; neighbours 3 Bi at 2.13–2.38 Å, 1 Mg at 2.16 Å
O ×1 at 0.4278 0.4327 0.8698; neighbours 2 Mg at 1.96–2.04 Å, 1 Bi at 2.11 Å
O ×1 at 0.1993 0.7193 0.8482; neighbours 2 Mg at 1.88–1.98 Å, 1 Bi at 2.02 Å
O ×1 at 0.9263 0.5419 0.6244; neighbours 1 Mg at 1.92 Å, 1 Bi at 2.01 Å
O ×1 at 0.6175 0.8793 0.7690; neighbours 1 Mg at 2.02 Å, 2 Bi at 2.07–2.44 Å
O ×1 at 0.0223 0.9197 0.9423; neighbours 1 Mg at 2.06 Å, 2 Bi at 2.13–2.17 Å
O ×1 at 0.4052 0.1640 0.5844; neighbours 1 Mg at 1.98 Å, 2 Bi at 2.06–2.64 Å
O ×1 at 0.0194 0.0327 0.4254; neighbours 1 Mg at 1.96 Å, 2 Bi at 2.07–2.26 Å
O ×1 at 0.3651 0.4494 0.6927; neighbours 1 Mg at 1.96 Å, 3 Bi at 2.07–2.86 Å
O ×1 at 0.8207 0.0753 0.5941; neighbours 1 Mg at 1.97 Å, 3 Bi at 2.12–2.76 Å
O ×1 at 0.3923 0.4053 0.4159; neighbours 1 Mg at 2.00 Å, 2 Bi at 2.15–2.33 Å
O ×1 at 0.0220 0.2341 0.2522; neighbours 1 Mg at 1.97 Å, 2 Bi at 2.01–2.91 Å
O ×1 at 0.9589 0.4905 0.4285; neighbours 1 Mg at 2.01 Å, 2 Bi at 2.15–2.18 Å
O ×1 at 0.3774 0.7041 0.5551; neighbours 3 Bi at 2.06–2.83 Å
O ×1 at 0.3285 0.7726 0.0627; neighbours 1 Mg at 1.94 Å, 2 Bi at 2.05–2.54 Å
O ×1 at 0.7269 0.7983 0.2768; neighbours 1 Mg at 2.01 Å, 2 Bi at 2.12–2.23 Å
O ×1 at 0.5856 0.0825 0.3582; neighbours 1 Mg at 1.93 Å, 2 Bi at 2.03–2.45 Å
O ×1 at 0.2015 0.9436 0.2123; neighbours 1 Mg at 1.92 Å, 2 Bi at 2.05–2.57 Å
O ×1 at 0.0595 0.2958 0.0233; neighbours 3 Bi at 2.10–2.43 Å
O ×1 at 0.6322 0.3727 0.2519; neighbours 1 Mg at 1.96 Å, 2 Bi at 2.08–2.23 Å
O ×1 at 0.3764 0.1708 0.0743; neighbours 3 Bi at 2.13–2.82 Å, 2 Mg at 2.18–2.34 Å
O ×1 at 0.7127 0.5879 0.0822; neighbours 1 Mg at 2.01 Å, 2 Bi at 2.02–2.40 Å
Volume 116.3 Å³ per formula unit, formation energy -11.00 eV per formula unit